## Crystal structure (calculated, machine-learned potential, ±0.03 eV per atom)

Sc22Fe7S40
Space group P1 (No. 1), 69 atoms in the conventional cell
Cell: a = 7.258 Å, b = 7.308 Å, c = 30.044 Å, α = 83.70 °, β = 83.62 °, γ = 60.61 °
Sc: neighbours 6 S at 2.33–3.11 Å
Fe: neighbours 4 to 6 S at 2.21–2.91 Å
S: neighbours 1 to 4 Sc at 2.33–3.11 Å, 0 to 2 Fe at 2.21–2.91 Å
Volume 1377.0 Å³ per formula unit, formation energy −123.65 eV per formula unit